# Relaxed crystal structures (computed, from a machine-learned potential, ±0.05 eV/atom)

### Ge
Space group P6_3/mmc (No. 194), 4 atoms in the conventional cell
Cell: a = 3.976 Å, c = 6.570 Å
Ge ×4 at 0.6667 0.3333 0.0630; neighbours 4 Ge at 2.44–2.46 Å
Volume 22.5 Å³ per formula unit, formation energy 0.017 eV/atom
Same arrangement of atoms: Si, C

---

### CaFe3Ti4O12
Space group Im-3 (No. 204), 40 atoms in the conventional cell
Cell: a = 7.437 Å
Ca ×2 at 0.0000 0.0000 0.0000; neighbours 12 O at 2.63 Å
Ti ×8 at 0.2500 0.2500 0.2500; neighbours 6 O at 1.95 Å
Fe ×6 at 0.0000 0.0000 0.5000; neighbours 4 O at 2.05 Å
O ×24 at 0.7011 0.0000 0.1878; neighbours 2 Ti at 1.95 Å, 1 Fe at 2.05 Å, 1 Ca at 2.63 Å
Volume 205.7 Å³ per formula unit, formation energy -2.757 eV/atom
Same arrangement of atoms: Cu3YV4O12, NaCu3Ru4O12, LaMn3Cr4O12, CaCu3Ti4O12

---

### MgNiO2
Space group P2_1/m (No. 11), 16 atoms in the conventional cell
Cell: a = 7.201 Å, b = 2.956 Å, c = 7.237 Å, β = 109.45 °
Mg ×2 at 0.5625 0.7500 0.1885; neighbours 6 O at 2.08 Å
Mg ×2 at 0.3092 0.7500 0.4332; neighbours 6 O at 2.06–2.11 Å
Ni ×2 at 0.8120 0.7500 0.9392; neighbours 6 O at 2.07–2.10 Å
Ni ×2 at 0.9359 0.2500 0.3131; neighbours 6 O at 2.08 Å
O ×2 at 0.3142 0.7500 0.9367; neighbours 3 Mg at 2.08 Å, 3 Ni at 2.08 Å
O ×2 at 0.9389 0.2500 0.8136; neighbours 1 Mg at 2.06 Å, 5 Ni at 2.07–2.10 Å
O ×2 at 0.5613 0.7500 0.6865; neighbours 5 Mg at 2.08–2.11 Å, 1 Ni at 2.10 Å
O ×2 at 0.8118 0.7500 0.4390; neighbours 3 Mg at 2.08 Å, 3 Ni at 2.09 Å
Volume 36.3 Å³ per formula unit, formation energy -2.192 eV/atom

---

### MgCo2O4
Space group C2/m (No. 12), 14 atoms in the conventional cell
Cell: a = 5.378 Å, b = 3.107 Å, c = 9.735 Å, β = 100.97 °
Mg ×2 at 0.0000 0.5000 0.5000; neighbours 6 O at 2.09 Å
Co ×4 at 0.5638 0.5000 0.2018; neighbours 4 O at 1.78–1.89 Å
O ×4 at 0.3719 0.5000 0.6118; neighbours 1 Co at 1.78 Å, 3 Mg at 2.09 Å
O ×4 at 0.3763 0.0000 0.1405; neighbours 3 Co at 1.89 Å
Volume 79.9 Å³ per formula unit, formation energy -1.589 eV/atom

---

### Bi2Te2S
Space group R-3m (No. 166), 15 atoms in the conventional cell
Cell: a = 4.231 Å, c = 29.548 Å
Bi ×6 at 0.6667 0.3333 0.9413; neighbours 3 S at 3.00 Å, 3 Te at 3.03 Å
Te ×6 at 0.3333 0.6667 0.8806; neighbours 3 Bi at 3.03 Å
S ×3 at 0.3333 0.6667 0.6667; neighbours 6 Bi at 3.00 Å
Volume 152.7 Å³ per formula unit, formation energy -0.229 eV/atom
Same arrangement of atoms: Bi2Te2Se

---

### SrRu7N10
Space group Pc (No. 7), 36 atoms in the conventional cell
Cell: a = 7.237 Å, b = 6.729 Å, c = 10.420 Å, β = 107.11 °
Sr ×2 at 0.8846 0.1062 0.6720; neighbours 8 N at 2.57–3.15 Å
Ru ×2 at 0.5413 0.9284 0.8580; neighbours 5 N at 1.91–2.15 Å
Ru ×2 at 0.3405 0.0293 0.0373; neighbours 4 N at 1.86–2.07 Å, 1 Ru at 2.72 Å
Ru ×2 at 0.1523 0.3627 0.0764; neighbours 4 N at 1.85–1.98 Å, 1 Ru at 2.72 Å
Ru ×2 at 0.6570 0.4025 0.9982; neighbours 4 N at 1.87–1.98 Å
Ru ×2 at 0.8553 0.6030 0.7812; neighbours 4 N at 1.80–1.93 Å
Ru ×2 at 0.2783 0.6491 0.8876; neighbours 4 N at 1.89–2.04 Å
Ru ×2 at 0.4819 0.3735 0.6605; neighbours 4 N at 1.88–2.05 Å
N ×2 at 0.7703 0.8416 0.8184; neighbours 2 Ru at 1.80–1.91 Å, 1 Sr at 2.63 Å
N ×2 at 0.5837 0.1351 0.9928; neighbours 3 Ru at 1.87–2.07 Å, 1 Sr at 2.91 Å
N ×2 at 0.2538 0.9303 0.8555; neighbours 3 Ru at 1.92–2.07 Å, 1 Sr at 3.03 Å
N ×2 at 0.1037 0.0919 0.0643; neighbours 2 Ru at 1.85 Å, 1 Sr at 2.57 Å
N ×2 at 0.3183 0.5227 0.7357; neighbours 3 Ru at 1.89 Å
N ×2 at 0.4790 0.0993 0.6967; neighbours 3 Ru at 1.88–1.98 Å, 1 Sr at 3.02 Å
N ×2 at 0.9089 0.4417 0.1122; neighbours 3 Ru at 1.88–1.98 Å, 1 Sr at 3.12 Å
N ×2 at 0.0748 0.4823 0.9066; neighbours 3 Ru at 1.87–1.92 Å
N ×2 at 0.6944 0.4127 0.8240; neighbours 3 Ru at 1.87–1.95 Å, 1 Sr at 3.15 Å
N ×2 at 0.5642 0.6798 0.9919; neighbours 4 Ru at 1.98–2.15 Å, 1 Sr at 2.90 Å
Volume 242.5 Å³ per formula unit, formation energy 0.538 eV/atom